# Crystal structures (computed, ±0.03 eV per atom)

### KMg6WO8
Space group P4/mmm (No. 123), 16 atoms in the conventional cell
Cell: a = 4.392 Å, c = 8.787 Å
K ×1; neighbours 6 O at 2.20–2.36 Å
Mg ×1; neighbours 6 O at 2.20–2.24 Å
Mg ×1; neighbours 6 O at 2.16–2.20 Å
Mg ×4; neighbours 6 O at 2.07–2.32 Å
W ×1; neighbours 6 O at 2.04–2.20 Å
O ×2; neighbours 1 W at 2.04 Å, 4 Mg at 2.21 Å, 1 K at 2.36 Å
O ×2; neighbours 6 Mg at 2.16–2.24 Å
O ×2; neighbours 4 Mg at 2.07–2.20 Å, 2 K at 2.20 Å
O ×2; neighbours 4 Mg at 2.20–2.32 Å, 2 W at 2.20 Å
Volume 169.5 Å³ per formula unit, formation energy -37.48 eV per formula unit
Same arrangement of atoms: Mg6NiSnO8, Mg6CoCuO8, SrMg6YO8, CaMg6CoO8

---

### KMg14YO16
Space group P4/mmm (No. 123), 32 atoms in the conventional cell
Cell: a = 8.598 Å, c = 4.369 Å
K ×1; neighbours 6 O at 2.18–2.36 Å
Y ×1; neighbours 6 O at 2.18 Å
Mg ×2; neighbours 6 O at 1.94–2.18 Å
Mg ×4; neighbours 6 O at 2.02–2.27 Å
Mg ×4; neighbours 6 O at 2.14–2.20 Å
Mg ×4; neighbours 6 O at 2.10–2.22 Å
O ×4; neighbours 5 Mg at 2.10–2.22 Å, 1 Y at 2.20 Å
O ×4; neighbours 5 Mg at 1.94–2.20 Å, 1 K at 2.36 Å
O ×4; neighbours 6 Mg at 2.14–2.19 Å
O ×1; neighbours 2 Y at 2.18 Å, 4 Mg at 2.27 Å
O ×2; neighbours 6 Mg at 2.02–2.18 Å
O ×1; neighbours 4 Mg at 2.14 Å, 2 K at 2.18 Å
Volume 323.0 Å³ per formula unit, formation energy -94.55 eV per formula unit
Same arrangement of atoms: Mg14ZnYO16, CaMg14CdO16, RbMg14LaO16, SrMg14HfO16

---

### KMg6YO8
Space group P4/mmm (No. 123), 16 atoms in the conventional cell
Cell: a = 4.476 Å, c = 8.789 Å
K ×1; neighbours 6 O at 2.24–2.45 Å
Y ×1; neighbours 6 O at 2.24–2.30 Å
Mg ×1; neighbours 6 O at 2.10–2.24 Å
Mg ×1; neighbours 6 O at 1.95–2.24 Å
Mg ×4; neighbours 6 O at 2.04–2.35 Å
O ×2; neighbours 5 Mg at 2.10–2.24 Å, 1 Y at 2.30 Å
O ×2; neighbours 5 Mg at 1.95–2.24 Å, 1 K at 2.45 Å
O ×2; neighbours 2 Y at 2.24 Å, 2 K at 2.24 Å, 2 Mg at 2.35 Å
O ×2; neighbours 6 Mg at 2.04–2.24 Å
Volume 176.1 Å³ per formula unit, formation energy -45.23 eV per formula unit
Same arrangement of atoms: NaMg6GaO8, Mg6CoMnO8, CaMg6TiO8, Mg6NiMnO8

---

### KMg6YO8
Space group P4/mmm (No. 123), 16 atoms in the conventional cell
Cell: a = 4.468 Å, c = 8.963 Å
K ×1; neighbours 6 O at 2.23–2.35 Å
Y ×1; neighbours 6 O at 2.13–2.23 Å
Mg ×1; neighbours 6 O at 2.23 Å
Mg ×1; neighbours 6 O at 2.23–2.25 Å
Mg ×4; neighbours 6 O at 2.06–2.42 Å
O ×2; neighbours 1 Y at 2.13 Å, 4 Mg at 2.25 Å, 1 K at 2.35 Å
O ×2; neighbours 6 Mg at 2.23–2.25 Å
O ×2; neighbours 2 Y at 2.23 Å, 4 Mg at 2.23–2.42 Å
O ×2; neighbours 4 Mg at 2.06–2.23 Å, 2 K at 2.23 Å
Volume 178.9 Å³ per formula unit, formation energy -44.02 eV per formula unit
Same arrangement of atoms: SrMg6VO8, Mg6YNbO8, NaMg6GaO8, Mg6CdMnO8

* * *

# Crystal structures (±0.05 eV per atom)

KMgP
Space group P4/nmm (No. 129), 6 atoms in the conventional cell, origin choice 2
Cell: a = 4.418 Å, c = 7.501 Å
K ×2 at 0.7500 0.7500 0.3611; neighbours 5 P at 3.39 Å, 4 Mg at 3.50 Å, 8 K at 3.76–4.42 Å
Mg ×2 at 0.7500 0.2500 0.0000; neighbours 4 P at 2.62 Å, 4 Mg at 3.12 Å, 4 K at 3.50 Å
P ×2 at 0.7500 0.7500 0.8130; neighbours 4 Mg at 2.62 Å, 5 K at 3.39 Å
Volume 73.2 Å³ per formula unit, formation energy -2.38 eV per formula unit
Same arrangement of atoms: RbMnAs

---

K2MgTi2P2S10
Space group C2/m (No. 12), 34 atoms in the conventional cell
Cell: a = 17.829 Å, b = 7.096 Å, c = 6.339 Å, β = 98.64 °
K ×4 at 0.7266 0.0000 0.2199; neighbours 8 S at 3.20–3.57 Å
Mg ×2 at 0.0000 0.0000 0.5000; neighbours 6 S at 2.50–2.80 Å
Ti ×4 at 0.0000 0.7088 0.0000; neighbours 6 S at 2.30–2.71 Å
P ×4 at 0.6332 0.5000 0.2249; neighbours 4 S at 1.97–2.07 Å
S ×8 at 0.9143 0.7694 0.6447; neighbours 1 P at 2.07 Å, 1 Mg at 2.50 Å, 1 Ti at 2.56 Å, 1 K at 3.37 Å
S ×4 at 0.7548 0.0000 0.7334; neighbours 1 P at 1.97 Å, 4 K at 3.20–3.57 Å
S ×4 at 0.5872 0.5000 0.9061; neighbours 1 P at 2.06 Å, 2 Ti at 2.71 Å, 1 Mg at 2.80 Å, 1 K at 3.53 Å
S ×4 at 0.5745 0.0000 0.8473; neighbours 2 Ti at 2.30 Å, 1 K at 3.32 Å
Volume 396.4 Å³ per formula unit, formation energy -18.26 eV per formula unit

---

RbKMg6
Space group Amm2 (No. 38), 16 atoms in the conventional cell
Cell: a = 5.109 Å, b = 6.531 Å, c = 15.696 Å
K ×2 at 0.0000 0.0000 0.1783; neighbours 2 Rb at 3.27 Å, 8 Mg at 3.80–4.15 Å
Rb ×2 at 0.0000 0.5000 0.1880; neighbours 2 K at 3.27 Å, 10 Mg at 3.78–4.48 Å, 2 Rb at 5.11 Å
Mg ×4 at 0.0000 0.2478 0.4218; neighbours 8 Mg at 3.10–3.29 Å, 2 Rb at 4.02–4.48 Å, 1 K at 4.15 Å
Mg ×4 at 0.5000 0.7475 0.0334; neighbours 6 Mg at 3.10–3.30 Å, 2 K at 3.80 Å, 2 Rb at 3.88 Å
Mg ×2 at 0.5000 0.0000 0.3577; neighbours 8 Mg at 3.19–3.27 Å, 2 K at 3.80 Å
Mg ×2 at 0.5000 0.5000 0.3656; neighbours 8 Mg at 3.11–3.27 Å, 2 Rb at 3.78 Å
Volume 261.9 Å³ per formula unit, formation energy 1.71 eV per formula unit

---

RbKMg14
Space group Amm2 (No. 38), 32 atoms in the conventional cell
Cell: a = 11.107 Å, b = 6.544 Å, c = 11.636 Å
K ×2 at 0.5000 0.5000 0.5863; neighbours 2 Rb at 3.27 Å, 12 Mg at 3.33–4.20 Å
Rb ×2 at 0.5000 0.0000 0.5864; neighbours 2 K at 3.27 Å, 12 Mg at 3.33–4.22 Å
Mg ×2 at 0.0000 0.5000 0.7041; neighbours 12 Mg at 3.07–3.49 Å
Mg ×2 at 0.0000 0.0000 0.7037; neighbours 12 Mg at 3.08–3.49 Å
Mg ×4 at 0.5000 0.7503 0.3360; neighbours 6 Mg at 3.24–3.28 Å, 2 K at 3.33 Å, 2 Rb at 3.33 Å
Mg ×4 at 0.0000 0.7499 0.4390; neighbours 12 Mg at 3.10–3.49 Å
Mg ×8 at 0.2130 0.7488 0.6107; neighbours 9 Mg at 3.07–3.41 Å, 1 K at 3.59 Å, 1 Rb at 3.60 Å
Mg ×4 at 0.2478 0.0000 0.3557; neighbours 11 Mg at 3.25–3.41 Å, 1 Rb at 3.88 Å, 1 K at 4.20 Å
Mg ×4 at 0.2491 0.5000 0.3586; neighbours 11 Mg at 3.24–3.38 Å, 1 K at 3.84 Å, 1 Rb at 4.22 Å
Volume 422.9 Å³ per formula unit, formation energy 2.73 eV per formula unit

---

K4MgTi2S6
Space group P1 (No. 1), 13 atoms in the conventional cell
Cell: a = 6.524 Å, b = 7.687 Å, c = 7.886 Å, α = 118.68 °, β = 97.67 °, γ = 102.42 °
K ×1 at 0.5342 0.3342 0.6340; neighbours 5 S at 3.03–3.27 Å
K ×1 at 0.1586 0.4553 0.9167; neighbours 6 S at 3.07–3.32 Å
K ×1 at 0.7900 0.5769 0.2926; neighbours 6 S at 2.96–3.97 Å
K ×1 at 0.3219 0.7430 0.5340; neighbours 6 S at 2.97–3.40 Å
Mg ×1 at 0.8741 0.0126 0.2840; neighbours 4 S at 2.40–2.54 Å
Ti ×1 at 0.7955 0.9924 0.8696; neighbours 5 S at 2.40–2.72 Å
Ti ×1 at 0.2388 0.9899 0.0254; neighbours 5 S at 2.36–2.72 Å
S ×1 at 0.1883 0.8960 0.2686; neighbours 1 Ti at 2.39 Å, 1 Mg at 2.40 Å, 4 K at 2.97–3.26 Å
S ×1 at 0.7937 0.0384 0.5876; neighbours 1 Ti at 2.41 Å, 1 Mg at 2.44 Å, 4 K at 3.03–3.25 Å
S ×1 at 0.0594 0.2599 0.1826; neighbours 2 Ti at 2.40–2.48 Å, 1 Mg at 2.54 Å, 3 K at 3.16–3.24 Å
S ×1 at 0.5530 0.8017 0.9788; neighbours 2 Ti at 2.44–2.72 Å, 1 Mg at 2.50 Å, 4 K at 3.07–3.97 Å
S ×1 at 0.4852 0.1846 0.9356; neighbours 2 Ti at 2.37–2.72 Å, 4 K at 2.96–3.32 Å
S ×1 at 0.9574 0.7150 0.7407; neighbours 2 Ti at 2.36–2.42 Å, 4 K at 3.08–3.31 Å
Volume 325.7 Å³ per formula unit, formation energy -18.28 eV per formula unit

---

K4MgTi2S6
Space group P1 (No. 1), 13 atoms in the conventional cell
Cell: a = 6.508 Å, b = 6.758 Å, c = 7.610 Å, α = 86.60 °, β = 74.32 °, γ = 81.86 °
K ×1 at 0.9150 0.2812 0.4754; neighbours 7 S at 3.07–3.59 Å
K ×1 at 0.4566 0.8288 0.7899; neighbours 6 S at 2.97–3.43 Å
K ×1 at 0.5140 0.1238 0.2742; neighbours 6 S at 3.01–3.69 Å
K ×1 at 0.1554 0.6981 0.4694; neighbours 7 S at 3.13–3.93 Å
Mg ×1 at 0.5468 0.3262 0.8748; neighbours 4 S at 2.42–2.44 Å
Ti ×1 at 0.0610 0.2746 0.9330; neighbours 5 S at 2.38–2.54 Å
Ti ×1 at 0.9159 0.7232 0.0769; neighbours 5 S at 2.26–2.64 Å
S ×1 at 0.6753 0.6803 0.3474; neighbours 1 Ti at 2.26 Å, 5 K at 3.10–3.51 Å
S ×1 at 0.3480 0.2670 0.6606; neighbours 1 Ti at 2.38 Å, 1 Mg at 2.42 Å, 5 K at 3.01–3.59 Å
S ×1 at 0.1047 1.0000 0.1516; neighbours 2 Ti at 2.46–2.55 Å, 5 K at 3.07–3.69 Å
S ×1 at 0.8253 0.5399 0.8421; neighbours 2 Ti at 2.39–2.47 Å, 1 Mg at 2.43 Å, 3 K at 2.97–3.29 Å
S ×1 at 0.2299 0.4808 0.0980; neighbours 1 Mg at 2.44 Å, 2 Ti at 2.47 Å, 4 K at 3.15–3.42 Å
S ×1 at 0.8169 0.0361 0.8771; neighbours 1 Mg at 2.44 Å, 2 Ti at 2.54–2.64 Å, 4 K at 3.13–3.93 Å
Volume 318.9 Å³ per formula unit, formation energy -18.47 eV per formula unit